Crystal structure (computed, from a machine-learned potential, ±0.05 eV/atom)

Mg6HfC
Space group Amm2 (No. 38), 16 atoms in the conventional cell
Cell: a = 4.496 Å, b = 7.830 Å, c = 9.986 Å
Hf ×2 at 0.5000 0.0000 0.6330; neighbours 2 C at 2.25 Å, 10 Mg at 3.09–3.27 Å
Mg ×4 at 0.0000 0.7308 0.6563; neighbours 1 C at 2.13 Å, 8 Mg at 2.92–3.44 Å, 2 Hf at 3.09 Å
Mg ×2 at 0.0000 0.0000 0.4093; neighbours 1 C at 2.14 Å, 10 Mg at 3.06–3.29 Å, 2 Hf at 3.17 Å
Mg ×4 at 0.5000 0.6937 0.4098; neighbours 9 Mg at 3.03–3.44 Å, 2 Hf at 3.15–3.27 Å
Mg ×2 at 0.5000 0.0000 0.2015; neighbours 10 Mg at 2.92–3.28 Å
C ×2 at 0.0000 0.0000 0.6239; neighbours 3 Mg at 2.13 Å, 2 Hf at 2.25 Å
Volume 175.8 Å³ per formula unit, formation energy 0.213 eV/atom


Crystal structures (±1.2 kcal/mol per atom)

Mg6HfC
Space group Pm (No. 6), 8 atoms in the conventional cell
Cell: a = 7.359 Å, b = 3.480 Å, c = 7.597 Å, β = 116.67 °
Hf ×1 at 0.8744 0.5000 0.3760; neighbours 1 C at 2.04 Å, 10 Mg at 3.00–3.60 Å, 2 Hf at 3.48 Å
Mg ×1 at 0.0390 0.5000 0.8989; neighbours 1 C at 2.27 Å, 11 Mg at 2.97–3.48 Å, 1 Hf at 3.60 Å
Mg ×1 at 0.6438 0.5000 0.9165; neighbours 1 C at 2.15 Å, 9 Mg at 2.97–3.48 Å, 1 Hf at 3.12 Å
Mg ×1 at 0.4719 0.0000 0.1369; neighbours 9 Mg at 2.98–3.48 Å, 2 Hf at 3.20 Å
Mg ×1 at 0.1320 0.0000 0.2558; neighbours 2 C at 2.12 Å, 2 Hf at 3.00 Å, 7 Mg at 3.02–3.48 Å
Mg ×1 at 0.2431 0.0000 0.6924; neighbours 9 Mg at 3.02–3.48 Å, 2 Hf at 3.21 Å
Mg ×1 at 0.6462 0.0000 0.5754; neighbours 9 Mg at 2.98–3.48 Å, 2 Hf at 3.23 Å
C ×1 at 0.9495 0.5000 0.1481; neighbours 1 Hf at 2.04 Å, 4 Mg at 2.12–2.27 Å
Volume 173.9 Å³ per formula unit, formation energy 38 kcal/mol

Mg14HfCO16
Space group Pm (No. 6), 32 atoms in the conventional cell
Cell: a = 4.163 Å, b = 8.668 Å, c = 8.757 Å, β = 90.46 °
Hf ×1 at 0.0134 0.5000 0.9984; neighbours 6 O at 2.00–2.12 Å
Mg ×1 at 0.0168 0.0000 0.4998; neighbours 6 O at 1.92–2.25 Å
Mg ×1 at 0.0155 0.5000 0.4981; neighbours 6 O at 2.08–2.27 Å
Mg ×2 at 0.5118 0.2330 0.0014; neighbours 6 O at 2.06–2.31 Å
Mg ×2 at 0.5158 0.2521 0.4996; neighbours 6 O at 2.08–2.18 Å
Mg ×1 at 0.5247 0.0000 0.7286; neighbours 5 O at 2.00–2.26 Å
Mg ×1 at 0.5148 0.5000 0.7328; neighbours 6 O at 2.06–2.35 Å
Mg ×1 at 0.5115 0.0000 0.2720; neighbours 6 O at 1.92–2.23 Å
Mg ×1 at 0.5156 0.5000 0.2633; neighbours 6 O at 2.05–2.30 Å
Mg ×2 at 0.0157 0.2303 0.7512; neighbours 6 O at 2.02–2.34 Å
Mg ×2 at 0.0153 0.2307 0.2489; neighbours 6 O at 2.02–2.34 Å
C ×1 at 0.6298 0.0000 0.9609; neighbours 1 O at 1.34 Å
O ×1 at 0.0332 0.0000 0.7187; neighbours 5 Mg at 1.92–2.12 Å
O ×1 at 0.0151 0.5000 0.7575; neighbours 5 Mg at 2.09–2.34 Å, 1 Hf at 2.11 Å
O ×1 at 0.9998 0.0000 0.2811; neighbours 5 Mg at 1.92–2.13 Å
O ×1 at 0.0154 0.5000 0.2410; neighbours 5 Mg at 2.09–2.34 Å, 1 Hf at 2.12 Å
O ×2 at 0.5155 0.2601 0.7444; neighbours 6 Mg at 2.08–2.26 Å
O ×2 at 0.5161 0.2564 0.2509; neighbours 6 Mg at 2.09–2.23 Å
O ×1 at 0.3887 0.0000 0.0608; neighbours 1 C at 1.34 Å, 3 Mg at 1.92–2.15 Å
O ×1 at 0.5162 0.5000 0.0007; neighbours 2 Hf at 2.07–2.09 Å, 4 Mg at 2.30–2.35 Å
O ×1 at 0.5165 0.0000 0.4997; neighbours 6 Mg at 1.99–2.18 Å
O ×1 at 0.5156 0.5000 0.4975; neighbours 6 Mg at 2.05–2.15 Å
O ×2 at 0.0223 0.2693 0.0001; neighbours 1 Hf at 2.00 Å, 4 Mg at 2.06–2.21 Å
O ×2 at 0.0159 0.2598 0.4983; neighbours 6 Mg at 2.08–2.25 Å
Volume 316.0 Å³ per formula unit, formation energy -2065 kcal/mol

Mg6HfCO8
Space group P1 (No. 1), 16 atoms in the conventional cell
Cell: a = 3.970 Å, b = 4.053 Å, c = 11.023 Å, α = 80.89 °, β = 81.27 °, γ = 88.89 °
Hf ×1 at 0.7028 0.6789 0.0493; neighbours 5 O at 2.07–2.85 Å, 2 C at 2.15–2.26 Å
Mg ×1 at 0.0280 0.9928 0.4968; neighbours 6 O at 1.99–2.20 Å
Mg ×1 at 0.5188 0.4842 0.5168; neighbours 5 O at 1.98–2.04 Å
Mg ×1 at 0.9297 0.3890 0.7393; neighbours 5 O at 2.00–2.07 Å
Mg ×1 at 0.1055 0.5780 0.2962; neighbours 5 O at 2.00–2.09 Å
Mg ×1 at 0.4435 0.9075 0.6982; neighbours 5 O at 1.98–2.22 Å
Mg ×1 at 0.6189 0.0829 0.2840; neighbours 5 O at 1.99–2.24 Å
C ×1 at 0.9209 0.1620 0.0449; neighbours 2 O at 1.47–1.51 Å, 2 Hf at 2.15–2.26 Å
O ×1 at 0.9421 0.9065 0.7012; neighbours 5 Mg at 1.98–2.20 Å
O ×1 at 0.1119 0.0764 0.2991; neighbours 5 Mg at 1.99–2.13 Å
O ×1 at 0.4447 0.4067 0.7004; neighbours 5 Mg at 1.98–2.03 Å
O ×1 at 0.6219 0.5989 0.2422; neighbours 4 Mg at 2.05–2.09 Å, 1 Hf at 2.07 Å
O ×1 at 0.8547 0.3435 0.9250; neighbours 1 C at 1.47 Å, 1 Mg at 2.00 Å, 2 Hf at 2.10–2.85 Å
O ×1 at 0.0329 0.4992 0.4818; neighbours 5 Mg at 2.00–2.03 Å
O ×1 at 0.1940 0.8991 0.0327; neighbours 1 C at 1.51 Å, 2 Hf at 2.13–2.21 Å
O ×1 at 0.5298 0.9945 0.4923; neighbours 6 Mg at 1.99–2.24 Å
Volume 173.1 Å³ per formula unit, formation energy -943 kcal/mol

Mg6HfCO8
Space group P1 (No. 1), 16 atoms in the conventional cell
Cell: a = 4.107 Å, b = 4.160 Å, c = 9.701 Å, α = 90.43 °, β = 90.09 °, γ = 91.63 °
Hf ×1 at 0.9714 0.9902 0.5090; neighbours 6 O at 2.03–2.08 Å
Mg ×1 at 0.4653 0.4443 0.0013; neighbours 5 O at 1.91–2.54 Å
Mg ×1 at 0.4758 0.4898 0.4351; neighbours 5 O at 1.98–2.15 Å
Mg ×1 at 0.9736 0.4081 0.1882; neighbours 5 O at 2.05–2.31 Å
Mg ×1 at 0.9840 0.4899 0.7989; neighbours 5 O at 2.04–2.24 Å
Mg ×1 at 0.4562 0.9718 0.2016; neighbours 5 O at 2.05–2.27 Å
Mg ×1 at 0.4673 0.9965 0.8071; neighbours 5 O at 2.06–2.36 Å
C ×1 at 0.0955 0.0186 0.0086; neighbours 2 O at 1.48–1.51 Å
O ×1 at 0.9510 0.9859 0.2957; neighbours 3 Mg at 2.05–2.27 Å, 1 Hf at 2.07 Å
O ×1 at 0.9567 0.9923 0.7177; neighbours 1 Hf at 2.03 Å, 4 Mg at 2.19–2.27 Å
O ×1 at 0.4763 0.4853 0.2308; neighbours 6 Mg at 1.98–2.23 Å
O ×1 at 0.4885 0.5031 0.7950; neighbours 5 Mg at 2.02–2.11 Å
O ×1 at 0.0519 0.6567 0.0080; neighbours 1 C at 1.51 Å, 4 Mg at 1.94–2.54 Å
O ×1 at 0.9752 0.4899 0.4960; neighbours 2 Hf at 2.08 Å, 2 Mg at 2.13 Å
O ×1 at 0.7434 0.0864 0.0174; neighbours 1 C at 1.48 Å, 4 Mg at 1.91–2.36 Å
O ×1 at 0.4679 0.9910 0.4896; neighbours 2 Hf at 2.05–2.08 Å, 2 Mg at 2.14 Å
Volume 165.7 Å³ per formula unit, formation energy -906 kcal/mol